# Mixtures of solids and their lowest-energy products at 0 K (computed, from a machine-learned potential)

CrN + P3N5: no products of lower energy found
RbCl + TlCl: no products of lower energy found
HgSe + FeSe -> Hg + FeSe2   -14 ± 15 kJ/mol
Sm2Se3 + Hg: no products of lower energy found
PdS + Sc2S3: no products of lower energy found
LuCl3 + Pa: no products of lower energy found
BaSe + Nd2Se3: no products of lower energy found
3 HfI4 + 4 Nd -> 3 Hf + 4 NdI3   -887 ± 40 kJ/mol
ZnSe + PbSe: no products of lower energy found
TaF5 + TiF4: no products of lower energy found

---

# Cr–N compounds (±0.05 eV per atom of the compound)

Cr2N: N per Cr 0.50; formation energy per Cr -0.61 eV; formation energy per N -1.22 eV. CrN: N per Cr 1.00; formation energy per Cr -1.21 eV; formation energy per N -1.21 eV.

2 Cr2N + N2 → 4 CrN: -2.40 ± 0.7 eV, or -1.20 per N

---

# Relaxed crystal structures (±5 kJ/mol per atom)

### CrN2
Space group P1 (No. 1), 102 atoms in the conventional cell
Cell: a = 11.280 Å, b = 11.889 Å, c = 12.381 Å, α = 64.32 °, β = 63.37 °, γ = 85.26 °
Cr: neighbours 3 to 6 N at 1.60–2.57 Å, 0 to 2 Cr at 2.43–2.58 Å
N: neighbours 0 to 2 N at 1.10–1.32 Å, 0 to 4 Cr at 1.60–2.57 Å
Volume 39.0 Å³ per formula unit, formation energy 61 kJ/mol

### SrHg2Cl2O2
Space group P2_1/c (No. 14), 28 atoms in the conventional cell
Cell: a = 8.245 Å, b = 7.009 Å, c = 11.452 Å, β = 122.33 °
Sr ×4 at 0.3475 0.3782 0.6248; neighbours 3 O at 2.52–2.70 Å, 5 Cl at 2.92–3.19 Å
Hg ×4 at 0.1047 0.6665 0.1334; neighbours 3 O at 2.06–2.51 Å, 2 Cl at 3.07–3.22 Å
Hg ×4 at 0.2672 0.9354 0.3952; neighbours 2 O at 2.04 Å, 4 Cl at 2.95–3.15 Å
Cl ×4 at 0.0419 0.6024 0.3849; neighbours 4 Hg at 2.95–3.22 Å, 2 Sr at 2.99–3.16 Å
Cl ×4 at 0.4056 0.1780 0.8731; neighbours 3 Sr at 2.92–3.19 Å, 2 Hg at 3.00–3.15 Å
O ×4 at 0.6512 0.3178 0.2296; neighbours 2 Hg at 2.05 Å, 2 Sr at 2.53–2.70 Å
O ×4 at 0.1741 0.0754 0.5044; neighbours 3 Hg at 2.04–2.51 Å, 1 Sr at 2.52 Å
Volume 139.8 Å³ per formula unit, formation energy -1040 kJ/mol

### AgNd3SiS7
Space group P6_3 (No. 173), 24 atoms in the conventional cell
Cell: a = 10.173 Å, c = 5.687 Å
Nd ×6 at 0.3595 0.2362 0.7463; neighbours 8 S at 2.84–3.04 Å
Si ×2 at 0.6667 0.3333 0.1593; neighbours 4 S at 2.09–2.13 Å
Ag ×2 at 0.0000 0.0000 0.8267; neighbours 3 S at 2.44 Å
S ×2 at 0.6667 0.3333 0.5275; neighbours 1 Si at 2.09 Å, 3 Nd at 3.03 Å
S ×6 at 0.5234 0.1136 0.0131; neighbours 1 Si at 2.13 Å, 3 Nd at 2.84–3.01 Å
S ×6 at 0.2692 0.1778 0.2615; neighbours 1 Ag at 2.44 Å, 4 Nd at 2.87–3.04 Å
Volume 254.8 Å³ per formula unit, formation energy -2068 kJ/mol

### Mg14CoZn
Space group P-6m2 (No. 187), 16 atoms in the conventional cell
Cell: a = 6.213 Å, c = 9.917 Å
Mg ×3 at 0.0010 0.5005 0.0000; neighbours 10 Mg at 3.05–3.13 Å, 2 Zn at 3.11 Å
Mg ×3 at 0.9977 0.4988 0.5000; neighbours 10 Mg at 3.03–3.13 Å, 2 Co at 3.11 Å
Mg ×6 at 0.1602 0.8398 0.2568; neighbours 1 Co at 2.96 Å, 10 Mg at 2.99–3.23 Å, 1 Zn at 3.08 Å
Mg ×2 at 0.6667 0.3333 0.2480; neighbours 12 Mg at 3.05–3.11 Å
Zn ×1 at 0.0000 0.0000 0.0000; neighbours 12 Mg at 3.08–3.11 Å
Co ×1 at 0.0000 0.0000 0.5000; neighbours 12 Mg at 2.96–3.11 Å
Volume 331.6 Å³ per formula unit, formation energy 90 kJ/mol

---

# Numbers of N neighbours of Cr, 203 sites with N alone

4: share 48%. 6: share 20%. 3: share 16%. 5: share 13%. 2: share 2%.